# Relaxed crystal structure (computed, ±0.7 kcal/mol per atom)

FeClO
Space group Pmmn (No. 59), 6 atoms in the conventional cell, origin choice 2
Cell: a = 3.274 Å, b = 3.774 Å, c = 7.838 Å
Fe ×2 at 0.2500 0.7500 0.6151; neighbours 4 O at 1.96–2.08 Å, 2 Cl at 2.36 Å
Cl ×2 at 0.7500 0.7500 0.8316; neighbours 2 Fe at 2.36 Å
O ×2 at 0.7500 0.7500 0.4519; neighbours 4 Fe at 1.96–2.08 Å
Volume 48.4 Å³ per formula unit, formation energy -99 kcal/mol


# Relaxed crystal structure (±3 kJ/mol per atom)

Fe7Sb10Cl8O18
Space group P-1 (No. 2), 43 atoms in the conventional cell
Cell: a = 9.606 Å, b = 9.808 Å, c = 9.864 Å, α = 72.72 °, β = 63.86 °, γ = 65.63 °
Fe ×2 at 0.8543 0.7070 0.7324; neighbours 3 O at 2.07–2.21 Å, 3 Cl at 2.46–2.61 Å
Fe ×2 at 0.4823 0.1374 0.3576; neighbours 4 O at 2.02–2.19 Å, 2 Cl at 2.46–2.82 Å
Fe ×2 at 0.1614 0.4134 0.5307; neighbours 4 O at 2.02–2.18 Å, 2 Cl at 2.59–2.62 Å
Fe ×1 at 0.5000 0.0000 0.0000; neighbours 2 O at 1.90 Å, 4 Cl at 2.55–2.74 Å
Sb ×2 at 0.1745 0.5186 0.9088; neighbours 3 O at 1.93–2.03 Å
Sb ×2 at 0.8413 0.8707 0.1288; neighbours 4 O at 2.00–2.16 Å
Sb ×2 at 0.5189 0.7639 0.3274; neighbours 3 O at 1.96–2.05 Å
Sb ×2 at 0.1670 0.0265 0.5758; neighbours 4 O at 1.99–2.22 Å
Sb ×2 at 0.2030 0.6544 0.2048; neighbours 3 O at 1.96–1.99 Å
Cl ×2 at 0.1409 0.6750 0.5602; neighbours 2 Fe at 2.46–2.59 Å
Cl ×2 at 0.4689 0.3904 0.3661; neighbours 2 Fe at 2.46–2.62 Å
Cl ×2 at 0.7748 0.9823 0.7789; neighbours 2 Fe at 2.55–2.61 Å
Cl ×2 at 0.5695 0.7281 0.9195; neighbours 3 Fe at 2.50–2.82 Å
O ×2 at 0.2330 0.2039 0.4446; neighbours 1 Sb at 1.99 Å, 3 Fe at 2.03–2.18 Å
O ×2 at 0.0597 0.3860 0.0869; neighbours 2 Sb at 2.03 Å, 1 Fe at 2.10 Å
O ×2 at 0.0989 0.5042 0.3416; neighbours 1 Sb at 1.96 Å, 3 Fe at 2.05–2.21 Å
O ×2 at 0.4338 0.9222 0.4533; neighbours 2 Sb at 1.96–2.22 Å, 2 Fe at 2.18 Å
O ×2 at 0.7614 0.7047 0.2948; neighbours 1 Fe at 2.02 Å, 2 Sb at 2.05 Å
O ×2 at 0.6044 0.9019 0.1444; neighbours 1 Fe at 1.90 Å, 2 Sb at 1.98–2.11 Å
O ×2 at 0.0069 0.1775 0.7427; neighbours 3 Sb at 1.97–2.16 Å
O ×2 at 0.1440 0.6526 0.0359; neighbours 2 Sb at 1.93–1.99 Å
O ×2 at 0.2748 0.9743 0.7292; neighbours 2 Sb at 2.00–2.03 Å, 1 Fe at 2.02 Å
Volume 752.4 Å³ per formula unit, formation energy -5946 kJ/mol